Relaxed crystal structures (calculated, ±5 kJ/mol per atom)

### Ca2ZnH4As2O10
Space group P2_1/c (No. 14), 38 atoms in the conventional cell
Cell: a = 5.807 Å, b = 12.846 Å, c = 5.617 Å, β = 107.95 °
Ca ×4 at 0.0634 0.1208 0.2336; neighbours 8 O at 2.36–3.04 Å
Zn ×2 at 0.5000 0.0000 0.0000; neighbours 6 O at 2.06–2.22 Å
As ×4 at 0.7185 0.3794 0.0669; neighbours 4 O at 1.66–1.70 Å
H ×4 at 0.2019 0.3512 0.2954; neighbours 1 O at 0.98 Å
H ×4 at 0.6001 0.7931 0.0011; neighbours 1 O at 1.00 Å
O ×4 at 0.6869 0.6384 0.5352; neighbours 2 H at 0.98–1.00 Å, 1 Zn at 2.06 Å, 1 Ca at 2.40 Å
O ×4 at 0.4458 0.1743 0.4948; neighbours 1 As at 1.66 Å, 1 Ca at 2.36 Å
O ×4 at 0.9425 0.2945 0.0729; neighbours 1 As at 1.69 Å, 2 Ca at 2.43–2.48 Å
O ×4 at 0.7839 0.4456 0.3408; neighbours 1 As at 1.70 Å, 1 Zn at 2.22 Å, 2 Ca at 2.45–2.50 Å
O ×4 at 0.7397 0.0347 0.3447; neighbours 1 As at 1.70 Å, 1 Zn at 2.06 Å, 2 Ca at 2.42–3.04 Å
Volume 199.3 Å³ per formula unit, formation energy -3615 kJ/mol

---

### CaZnHAsO5
Space group P2_12_12_1 (No. 19), 36 atoms in the conventional cell
Cell: a = 5.907 Å, b = 7.464 Å, c = 8.999 Å
Ca ×4 at 0.5237 0.8685 0.8287; neighbours 8 O at 2.30–2.65 Å
Zn ×4 at 0.7573 0.2641 0.9937; neighbours 6 O at 1.94–2.23 Å
As ×4 at 0.4832 0.8772 0.1775; neighbours 4 O at 1.68 Å
H ×4 at 0.4785 0.5066 0.9787; neighbours 1 O at 0.98 Å
O ×4 at 0.4916 0.3929 0.9261; neighbours 1 H at 0.98 Å, 2 Zn at 1.94 Å, 1 Ca at 2.30 Å
O ×4 at 0.2423 0.1027 0.7916; neighbours 1 As at 1.69 Å, 1 Zn at 2.17 Å, 2 Ca at 2.44–2.65 Å
O ×4 at 0.9892 0.9474 0.5587; neighbours 1 As at 1.70 Å, 2 Zn at 2.08–2.23 Å, 1 Ca at 2.49 Å
O ×4 at 0.0900 0.2920 0.5635; neighbours 1 As at 1.68 Å, 2 Ca at 2.52–2.54 Å
O ×4 at 0.7310 0.8492 0.2680; neighbours 1 As at 1.69 Å, 1 Zn at 2.20 Å, 2 Ca at 2.53–2.62 Å
Volume 99.2 Å³ per formula unit, formation energy -1833 kJ/mol